## Relaxed crystal structure (computed, machine-learned potential, ±0.7 kcal/mol per atom)

Na5AgGe2Se7
Space group C2/c (No. 15), 60 atoms in the conventional cell
Cell: a = 9.476 Å, b = 10.640 Å, c = 15.369 Å, β = 103.61 °
Na ×4 at 0.5000 0.5000 0.5000; neighbours 6 Se at 2.92–3.09 Å
Na ×8 at 0.3803 0.8565 0.9179; neighbours 6 Se at 2.99–3.23 Å
Na ×8 at 0.7540 0.2266 0.6432; neighbours 6 Se at 2.89–3.62 Å
Ag ×4 at 0.5000 0.4116 0.7500; neighbours 4 Se at 2.65–2.76 Å
Ge ×8 at 0.6609 0.0779 0.8609; neighbours 4 Se at 2.33–2.39 Å
Se ×8 at 0.8757 0.1136 0.8159; neighbours 1 Ge at 2.33 Å, 1 Ag at 2.76 Å, 4 Na at 2.89–3.62 Å
Se ×4 at 0.5000 0.9547 0.7500; neighbours 2 Ge at 2.39 Å, 4 Na at 3.23–3.50 Å
Se ×8 at 0.5630 0.2673 0.8947; neighbours 1 Ge at 2.33 Å, 1 Ag at 2.65 Å, 4 Na at 2.95–3.10 Å
Se ×8 at 0.3041 0.9291 0.5241; neighbours 1 Ge at 2.34 Å, 5 Na at 2.92–3.01 Å
Volume 376.5 Å³ per formula unit, formation energy -306 kcal/mol